Crystal structures (computed, from a machine-learned potential, ±3 kJ/mol per atom)

Tb
Space group P6_3/mmc (No. 194), 2 atoms in the conventional cell
Cell: a = 3.571 Å, c = 5.687 Å
Tb ×2 at 0.3333 0.6667 0.2500; neighbours 12 Tb at 3.51–3.57 Å
Volume 31.4 Å³ per formula unit, formation energy 0 kJ/mol
Same arrangement of atoms: Hf, Rh, Sr, Ag

---

Rb2TlCuBr6
Space group Fm-3m (No. 225), 40 atoms in the conventional cell
Cell: a = 10.653 Å
Rb ×8 at 0.7500 0.2500 0.2500; neighbours 12 Br at 3.77 Å
Tl ×4 at 0.5000 0.0000 0.5000; neighbours 6 Br at 2.74 Å
Cu ×4 at 0.0000 0.0000 0.5000; neighbours 6 Br at 2.59 Å
Br ×24 at 0.2568 0.0000 0.0000; neighbours 1 Cu at 2.59 Å, 1 Tl at 2.74 Å, 4 Rb at 3.77 Å
Volume 302.2 Å³ per formula unit, formation energy -1090 kJ/mol
Same arrangement of atoms: NiPb2ReO6, Cs2KGaI6, K2AuMoF6, Rb2TlSbI6

---

Li3Fe2TiO6
Space group Cm (No. 8), 24 atoms in the conventional cell
Cell: a = 12.794 Å, b = 2.938 Å, c = 5.921 Å, β = 103.68 °
Li ×2 at 0.9983 0.0000 0.9962; neighbours 6 O at 2.04–2.21 Å
Li ×2 at 0.6686 0.0000 0.3342; neighbours 6 O at 2.09–2.17 Å
Li ×2 at 0.8305 0.5000 0.6687; neighbours 6 O at 2.08–2.17 Å
Ti ×2 at 0.9974 0.0000 0.4969; neighbours 6 O at 1.92–1.99 Å
Fe ×2 at 0.6725 0.0000 0.8466; neighbours 6 O at 1.98–2.15 Å
Fe ×2 at 0.8290 0.5000 0.1575; neighbours 6 O at 2.05–2.15 Å
O ×2 at 0.6563 0.5000 0.5930; neighbours 1 Ti at 1.98 Å, 2 Fe at 2.08 Å, 3 Li at 2.16 Å
O ×2 at 0.8315 0.0000 0.9182; neighbours 3 Fe at 1.98–2.05 Å, 3 Li at 2.07 Å
O ×2 at 0.8432 0.0000 0.4170; neighbours 1 Ti at 1.92 Å, 2 Fe at 2.10 Å, 3 Li at 2.13–2.17 Å
O ×2 at 0.5012 0.0000 0.2768; neighbours 2 Ti at 1.97 Å, 3 Li at 2.09–2.21 Å, 1 Fe at 2.15 Å
O ×2 at 0.5006 0.0000 0.7242; neighbours 2 Ti at 1.99 Å, 3 Li at 2.12–2.19 Å, 1 Fe at 2.15 Å
O ×2 at 0.6627 0.5000 0.0706; neighbours 3 Fe at 2.00–2.07 Å, 3 Li at 2.04–2.13 Å
Volume 108.1 Å³ per formula unit, formation energy -2670 kJ/mol

---

CaCoNdO4
Space group Cmcm (No. 63), 28 atoms in the conventional cell
Cell: a = 5.240 Å, b = 11.779 Å, c = 5.260 Å
Ca ×4 at 0.5000 0.8923 0.2500; neighbours 9 O at 2.28–2.64 Å
Nd ×4 at 0.0000 0.8864 0.7500; neighbours 9 O at 2.30–2.66 Å
Co ×4 at 0.0000 0.7496 0.2500; neighbours 6 O at 1.86–1.99 Å
O ×8 at 0.7500 0.7500 0.5000; neighbours 2 Co at 1.86 Å, 2 Nd at 2.46 Å, 2 Ca at 2.50 Å
O ×4 at 0.5000 0.5817 0.7500; neighbours 1 Co at 1.99 Å, 3 Nd at 2.30–2.66 Å, 2 Ca at 2.64 Å
O ×4 at 0.0000 0.5859 0.2500; neighbours 1 Co at 1.93 Å, 3 Ca at 2.28–2.64 Å, 2 Nd at 2.64 Å
Volume 81.2 Å³ per formula unit, formation energy -1855 kJ/mol